## Crystal structures (calculated, machine-learned potential, ±0.03 eV per atom)

### FeTiO4
Space group C222_1 (No. 20), 24 atoms in the conventional cell
Cell: a = 5.357 Å, b = 9.184 Å, c = 5.372 Å
Ti ×4 at 0.7401 0.0000 0.0000
Fe ×4 at 0.5000 0.7373 0.7500
O ×8 at 0.2513 0.2879 0.0226
O ×4 at 0.5000 0.4640 0.2500
O ×4 at 0.5000 0.9479 0.7500
Volume 66.1 Å³ per formula unit, formation energy -13.25 eV per formula unit

### MgMn4Fe2O12
Space group Cm (No. 8), 38 atoms in the conventional cell
Cell: a = 4.999 Å, b = 8.611 Å, c = 9.118 Å, β = 91.39 °
Mg ×2 at 0.9036 0.5000 0.2568
Mn ×4 at 0.9171 0.1666 0.4996
Mn ×4 at 0.0778 0.3323 0.9880
Fe ×2 at 0.5746 0.5000 0.9666
Fe ×2 at 0.9227 0.5000 0.5695
O ×4 at 0.7581 0.6639 0.0977
O ×4 at 0.8944 0.8228 0.8828
O ×4 at 0.0736 0.3392 0.4008
O ×4 at 0.7348 0.3144 0.6142
O ×2 at 0.2965 0.5000 0.6153
O ×2 at 0.2207 0.5000 0.1012
O ×2 at 0.9323 0.5000 0.8752
O ×2 at 0.5879 0.5000 0.3992
Volume 196.2 Å³ per formula unit, formation energy -35.39 eV per formula unit